## Crystal structure (calculated, ±0.03 eV/atom)

### Na6Y4Hf4Si5S7O48
Space group P1 (No. 1), 222 atoms in the conventional cell
Cell: a = 8.942 Å, b = 15.569 Å, c = 22.718 Å, α = 90.44 °, β = 90.27 °, γ = 90.13 °
Na: neighbours 5 to 8 O at 2.22–3.02 Å
Y: neighbours 6 to 8 O at 2.04–3.17 Å
Hf: neighbours 6 O at 1.89–2.36 Å
Si: neighbours 4 O at 1.57–1.68 Å
S: neighbours 4 O at 1.44–1.49 Å
O: neighbours 0 to 1 S at 1.44–1.49 Å, 0 to 2 Y at 2.04–3.17 Å, 0 to 1 Hf at 1.89–2.36 Å, 0 to 1 Si at 1.57–1.68 Å, 0 to 2 Na at 2.22–3.02 Å
Volume 1054.1 Å³ per formula unit, formation energy -2.709 eV/atom